K2LiBaCoN6O12 polymorphs (calculated, from a machine-learned potential, ±7 meV/atom)

a) P1, 316.0 Å³ per formula unit, energy above the lowest 1 meV/atom; a = 7.079 Å, b = 7.325 Å, c = 7.334 Å, α = 70.3 °, β = 68.4 °, γ = 66.4 °
   K: 8 O at 2.69–3.35 Å
   Ba: 12 O at 2.74–3.56 Å
   Li: 4 O at 1.93–1.99 Å
   Co: 6 N at 1.95–2.21 Å
   N: 2 O at 1.24–1.29 Å, 1 Co at 1.95–2.21 Å
   O: 1 N at 1.24–1.29 Å, 1 to 2 K at 2.69–3.35 Å, 1 Ba at 2.74–3.56 Å, 0 to 1 Li at 1.93–1.99 Å
b) P1, 321.4 Å³ per formula unit, energy above the lowest 0 meV/atom; a = 7.200 Å, b = 7.278 Å, c = 7.305 Å, α = 69.8 °, β = 67.9 °, γ = 69.2 °
   K: 8 to 10 O at 2.68–3.55 Å
   Ba: 12 O at 2.74–3.40 Å
   Li: 4 O at 1.90–2.01 Å
   Co: 6 N at 1.99–2.21 Å
   N: 2 O at 1.24–1.28 Å, 1 Co at 1.99–2.21 Å
   O: 1 N at 1.24–1.28 Å, 1 to 2 K at 2.68–3.55 Å, 1 Ba at 2.74–3.40 Å, 0 to 1 Li at 1.90–2.01 Å
c) Cm, 311.3 Å³ per formula unit, energy above the lowest 8 meV/atom; a = 10.610 Å, b = 10.854 Å, c = 7.361 Å, β = 132.7 °
   K: 11 O at 2.79–3.55 Å
   Ba: 12 O at 2.78–2.91 Å
   Li: 4 O at 1.81–1.95 Å
   Co: 6 N at 1.91–2.11 Å
   N: 2 O at 1.24–1.31 Å, 1 Co at 1.91–2.11 Å
   O: 1 N at 1.24–1.31 Å, 1 Ba at 2.78–2.91 Å, 1 to 2 K at 2.79–3.55 Å, 0 to 1 Li at 1.81–1.95 Å
d) P1, 313.9 Å³ per formula unit, energy above the lowest 6 meV/atom; a = 7.338 Å, b = 7.372 Å, c = 7.826 Å, α = 63.9 °, β = 62.3 °, γ = 60.5 °
   K: 9 O at 2.76–3.41 Å
   Ba: 12 O at 2.79–2.97 Å
   Li: 4 O at 1.81–1.97 Å
   Co: 6 N at 1.92–2.12 Å
   N: 2 O at 1.24–1.32 Å, 1 Co at 1.92–2.12 Å
   O: 1 N at 1.24–1.32 Å, 0 to 1 Li at 1.81–1.97 Å, 1 Ba at 2.79–2.97 Å, 1 to 2 K at 2.76–3.41 Å


K2LiMn2O4 polymorphs (±6 kJ/mol)

A) Pm, 124.0 Å³ per formula unit, energy above the lowest 18.4 kJ/mol; a = 6.663 Å, b = 2.881 Å, c = 6.898 Å, β = 110.5 °
   K: 6 O at 2.65–3.36 Å
   Li: 4 O at 1.91–2.10 Å
   Mn: 4 to 5 O at 1.91–2.08 Å
   O: 2 to 3 Mn at 1.91–2.08 Å, 0 to 2 Li at 1.91–2.10 Å, 3 K at 2.65–3.36 Å

B) C2, 129.0 Å³ per formula unit, energy above the lowest 0.0 kJ/mol; a = 9.141 Å, b = 9.222 Å, c = 6.197 Å, β = 98.8 °
   K: 4 to 6 O at 2.54–2.91 Å
   Li: 4 O at 1.90–2.20 Å
   Mn: 4 to 5 O at 1.86–2.28 Å
   O: 2 to 3 Mn at 1.86–2.28 Å, 1 to 4 K at 2.54–2.91 Å, 0 to 2 Li at 1.90–2.20 Å

C) P-1, 128.8 Å³ per formula unit, energy above the lowest 13.6 kJ/mol; a = 6.323 Å, b = 6.350 Å, c = 6.467 Å, α = 94.8 °, β = 93.3 °, γ = 94.1 °
   K: 6 to 8 O at 2.65–3.16 Å
   Li: 4 O at 1.98–2.14 Å
   Mn: 4 O at 1.84–2.09 Å, 1 Mn at 2.68–2.76 Å
   O: 2 Mn at 1.84–2.09 Å, 1 Li at 1.98–2.14 Å, 3 to 4 K at 2.65–3.16 Å